Relaxed crystal structure (calculated, ±1.2 kcal/mol per atom)

### PrH5CPO7
Space group P-1 (No. 2), 30 atoms in the conventional cell
Cell: a = 6.644 Å, b = 7.028 Å, c = 7.566 Å, α = 109.76 °, β = 94.17 °, γ = 90.44 °
Pr ×2 at 0.1321 0.2260 0.9370; neighbours 8 O at 2.38–2.54 Å
P ×2 at 0.6721 0.2517 0.0199; neighbours 1 H at 1.39 Å, 3 O at 1.51–1.54 Å
H ×2 at 0.5584 0.1612 0.4411; neighbours 1 O at 0.97 Å
H ×2 at 0.7140 0.6651 0.6284; neighbours 1 O at 0.98 Å
H ×2 at 0.8285 0.4813 0.6633; neighbours 1 O at 0.97 Å
H ×2 at 0.6137 0.2832 0.2000; neighbours 1 P at 1.39 Å
H ×2 at 0.4701 0.2387 0.6338; neighbours 1 O at 0.97 Å
C ×2 at 0.0666 0.9112 0.5014; neighbours 2 O at 1.25 Å, 1 C at 1.54 Å
O ×2 at 0.8192 0.4256 0.0325; neighbours 1 P at 1.53 Å, 2 Pr at 2.40–2.53 Å
O ×2 at 0.8260 0.0678 0.3504; neighbours 1 C at 1.25 Å, 1 Pr at 2.48 Å
O ×2 at 0.4411 0.2239 0.5023; neighbours 2 H at 0.97 Å
O ×2 at 0.7956 0.6226 0.7206; neighbours 2 H at 0.97 Å, 1 Pr at 2.45 Å
O ×2 at 0.2016 0.9389 0.0378; neighbours 1 P at 1.54 Å, 2 Pr at 2.42–2.54 Å
O ×2 at 0.4826 0.2364 0.8921; neighbours 1 P at 1.51 Å, 1 Pr at 2.38 Å
O ×2 at 0.9425 0.2401 0.6465; neighbours 1 C at 1.25 Å, 1 Pr at 2.48 Å
Volume 165.7 Å³ per formula unit, formation energy -641 kcal/mol